## Relaxed crystal structures (computed, ±0.05 eV per atom)

CdBiIO2
Space group I4mm (No. 107), 10 atoms in the conventional cell
Cell: a = 3.924 Å, c = 12.987 Å
Cd ×2 at 0.5000 0.5000 0.3394
Bi ×2 at 0.0000 0.0000 0.1723
I ×2 at 0.0000 0.0000 0.4837
O ×4 at 0.0000 0.5000 0.2523
Volume 100.0 Å³ per formula unit, formation energy -5.44 eV per formula unit

Li5Fe3Sb2O10
Space group P1 (No. 1), 40 atoms in the conventional cell
Cell: a = 6.753 Å, b = 8.005 Å, c = 8.195 Å, α = 89.31 °, β = 89.61 °, γ = 66.03 °
Li ×1 at 0.5051 0.5068 0.0006
Li ×1 at 0.0218 0.4824 0.5108
Li ×1 at 0.5446 0.6374 0.3030
Li ×1 at 0.0762 0.5943 0.8220
Li ×1 at 0.4693 0.3521 0.6871
Li ×1 at 0.9219 0.4099 0.1823
Li ×1 at 0.3343 0.2237 0.9623
Li ×1 at 0.8611 0.1959 0.4562
Li ×1 at 0.6295 0.8276 0.0519
Li ×1 at 0.1754 0.7687 0.5626
Fe ×1 at 0.7667 0.9748 0.7603
Fe ×1 at 0.7833 0.1230 0.0987
Fe ×1 at 0.7017 0.8939 0.4119
Fe ×1 at 0.2285 0.0323 0.2361
Fe ×1 at 0.3088 0.0902 0.5830
Fe ×1 at 0.2113 0.8977 0.8990
Sb ×1 at 0.4098 0.3269 0.3062
Sb ×1 at 0.9195 0.2921 0.8044
Sb ×1 at 0.6049 0.6763 0.6976
Sb ×1 at 0.0744 0.7185 0.1884
O ×1 at 0.0674 0.1700 0.0061
O ×1 at 0.6004 0.0980 0.5665
O ×1 at 0.9518 0.8351 0.9719
O ×1 at 0.4567 0.8062 0.4985
O ×1 at 0.4969 0.0890 0.1604
O ×1 at 0.0388 0.0548 0.6862
O ×1 at 0.4965 0.9036 0.8278
O ×1 at 0.9452 0.9657 0.2903
O ×1 at 0.2234 0.4651 0.1012
O ×1 at 0.7452 0.4220 0.6055
O ×1 at 0.7719 0.5401 0.8988
O ×1 at 0.2068 0.6059 0.3923
O ×1 at 0.3298 0.7770 0.1324
O ×1 at 0.8606 0.7219 0.6326
O ×1 at 0.6700 0.2354 0.8749
O ×1 at 0.1115 0.2408 0.3784
O ×1 at 0.6501 0.3846 0.2076
O ×1 at 0.1718 0.3376 0.7349
O ×1 at 0.3509 0.6334 0.7669
O ×1 at 0.8062 0.6896 0.2425
Volume 202.4 Å³ per formula unit, formation energy -36.33 eV per formula unit

Hf2Ni2In
Space group P4/mbm (No. 127), 10 atoms in the conventional cell
Cell: a = 7.099 Å, c = 3.296 Å
Hf ×4 at 0.1659 0.3341 0.0000
In ×2 at 0.0000 0.0000 0.5000
Ni ×4 at 0.3738 0.1262 0.5000
Volume 83.1 Å³ per formula unit, formation energy -2.90 eV per formula unit

Pb2SiS4
Space group P2_1/c (No. 14), 28 atoms in the conventional cell
Cell: a = 6.457 Å, b = 6.679 Å, c = 16.664 Å, β = 108.60 °
Si ×4 at 0.7947 0.2566 0.6039
Pb ×4 at 0.2416 0.2100 0.5225
Pb ×4 at 0.7352 0.8158 0.2098
S ×4 at 0.0020 0.0110 0.8720
S ×4 at 0.3764 0.7759 0.5276
S ×4 at 0.5778 0.2180 0.1760
S ×4 at 0.9957 0.9948 0.3583
Volume 170.3 Å³ per formula unit, formation energy -4.54 eV per formula unit

LiGdIn2
Space group Fm-3m (No. 225), 16 atoms in the conventional cell
Cell: a = 7.200 Å
Li ×4 at 0.5000 0.0000 0.0000
Gd ×4 at 0.0000 0.0000 0.0000
In ×8 at 0.7500 0.2500 0.2500
Volume 93.3 Å³ per formula unit, formation energy -1.71 eV per formula unit

MgTi2O4
Space group P1 (No. 1), 42 atoms in the conventional cell
Cell: a = 5.980 Å, b = 5.989 Å, c = 14.716 Å, α = 89.85 °, β = 89.99 °, γ = 60.11 °
Mg ×1 at 0.9999 0.0011 0.0447
Mg ×1 at 0.3327 0.3336 0.3787
Mg ×1 at 0.3342 0.3345 0.0008
Mg ×1 at 0.6679 0.6652 0.7043
Mg ×1 at 0.9991 0.0012 0.2874
Mg ×1 at 0.3338 0.3328 0.6306
Ti ×1 at 0.0052 0.4982 0.1670
Ti ×1 at 0.4970 0.5004 0.1678
Ti ×1 at 0.3151 0.8419 0.5029
Ti ×1 at 0.4960 0.0086 0.1673
Ti ×1 at 0.6656 0.6674 0.3396
Ti ×1 at 0.8391 0.8392 0.5010
Ti ×1 at 0.6769 0.1566 0.8310
Ti ×1 at 0.8422 0.3151 0.5028
Ti ×1 at 0.1678 0.6738 0.8307
Ti ×1 at 0.0003 0.9994 0.6534
Ti ×1 at 0.1600 0.1646 0.8311
Ti ×1 at 0.6683 0.6661 0.9574
O ×1 at 0.1656 0.1919 0.0891
O ×1 at 0.3327 0.3353 0.2452
O ×1 at 0.1891 0.6449 0.0889
O ×1 at 0.6437 0.1698 0.0896
O ×1 at 0.3611 0.8293 0.2467
O ×1 at 0.5125 0.5150 0.4205
O ×1 at 0.8112 0.3632 0.2468
O ×1 at 0.6651 0.6714 0.0883
O ×1 at 0.5109 0.9755 0.4220
O ×1 at 0.6655 0.6643 0.5715
O ×1 at 0.8248 0.8104 0.2481
O ×1 at 0.9750 0.5107 0.4222
O ×1 at 0.6750 0.1597 0.5813
O ×1 at 0.8401 0.8504 0.7513
O ×1 at 0.1592 0.6746 0.5817
O ×1 at 0.9989 0.0003 0.4201
O ×1 at 0.0021 0.9970 0.9108
O ×1 at 0.8534 0.3064 0.7503
O ×1 at 0.1645 0.1619 0.5810
O ×1 at 0.3096 0.8398 0.7507
O ×1 at 0.0194 0.4958 0.9109
O ×1 at 0.3345 0.3326 0.7612
O ×1 at 0.4836 0.0188 0.9123
O ×1 at 0.5017 0.4812 0.9107
Volume 76.2 Å³ per formula unit, formation energy -21.67 eV per formula unit

Ca3SiCl2O4
Space group P2_1/c (No. 14), 40 atoms in the conventional cell
Cell: a = 9.758 Å, b = 6.688 Å, c = 10.811 Å, β = 105.68 °
Ca ×4 at 0.6965 0.2590 0.0450
Ca ×4 at 0.5811 0.5434 0.2718
Ca ×4 at 0.9287 0.7834 0.1131
Si ×4 at 0.6201 0.7503 0.0303
Cl ×4 at 0.0084 0.2038 0.1238
Cl ×4 at 0.7837 0.1757 0.3172
O ×4 at 0.7343 0.5836 0.1075
O ×4 at 0.7215 0.9305 0.0037
O ×4 at 0.5159 0.8041 0.1200
O ×4 at 0.5157 0.8138 0.3917
Volume 169.8 Å³ per formula unit, formation energy -32.56 eV per formula unit

Li2Ni3O6
Space group P1 (No. 1), 66 atoms in the conventional cell
Cell: a = 5.570 Å, b = 6.369 Å, c = 18.559 Å, α = 85.10 °, β = 85.85 °, γ = 64.39 °
Li: neighbours 6 O at 1.96–2.25 Å
Ni: neighbours 6 O at 1.84–2.10 Å
O: neighbours 3 Ni at 1.84–2.10 Å, 1 to 3 Li at 1.96–2.25 Å
Volume 98.5 Å³ per formula unit, formation energy -14.98 eV per formula unit